Relaxed crystal structures (calculated, ±0.03 eV/atom)

### NaCa2Ta2P3S3O24
Space group P1 (No. 1), 105 atoms in the conventional cell
Cell: a = 8.723 Å, b = 8.728 Å, c = 22.895 Å, α = 89.60 °, β = 89.67 °, γ = 60.24 °
Na: neighbours 5 to 6 O at 2.26–2.99 Å
Ca: neighbours 6 to 7 O at 2.17–2.50 Å
Ta: neighbours 6 O at 1.87–2.14 Å
P: neighbours 4 O at 1.46–1.63 Å
S: neighbours 4 O at 1.42–1.53 Å
O: neighbours 0 to 1 P at 1.46–1.63 Å, 0 to 1 Ta at 1.87–2.14 Å, 0 to 1 Na at 2.26–2.99 Å, 0 to 1 S at 1.42–1.53 Å, 0 to 2 Ca at 2.17–2.50 Å
Volume 504.4 Å³ per formula unit, formation energy -2.440 eV/atom

### Na21Ca10Ta2P15S3O72
Space group P1 (No. 1), 123 atoms in the conventional cell
Cell: a = 9.063 Å, b = 9.097 Å, c = 21.745 Å, α = 89.35 °, β = 89.11 °, γ = 60.74 °
Na: neighbours 5 to 8 O at 2.21–3.04 Å
Ca: neighbours 6 to 7 O at 2.22–3.07 Å
Ta: neighbours 6 O at 1.93–1.99 Å
P: neighbours 4 O at 1.50–1.61 Å
S: neighbours 4 O at 1.46–1.49 Å
O: neighbours 0 to 1 P at 1.50–1.61 Å, 0 to 2 Ca at 2.22–3.07 Å, 1 to 4 Na at 2.21–3.04 Å, 0 to 1 S at 1.46–1.49 Å, 0 to 1 Ta at 1.93–1.99 Å
Volume 1563.8 Å³ per formula unit, formation energy -2.741 eV/atom

### Na2CaTiP2SO12
Space group Cc (No. 9), 76 atoms in the conventional cell
Cell: a = 15.206 Å, b = 8.835 Å, c = 8.873 Å, β = 125.26 °
Na ×4; neighbours 8 O at 2.32–2.96 Å
Na ×4; neighbours 6 O at 2.25–2.62 Å
Ca ×4; neighbours 6 O at 2.13–2.38 Å
Ti ×4; neighbours 6 O at 1.83–2.12 Å
P ×4; neighbours 4 O at 1.49–1.60 Å
P ×4; neighbours 4 O at 1.49–1.63 Å
S ×4; neighbours 4 O at 1.43–1.49 Å
O ×4; neighbours 1 P at 1.49 Å, 1 Ca at 2.13 Å, 1 Na at 2.38 Å
O ×4; neighbours 1 S at 1.43 Å, 1 Ca at 2.22 Å
O ×4; neighbours 1 P at 1.49 Å, 1 Ca at 2.19 Å, 1 Na at 2.35 Å
O ×4; neighbours 1 P at 1.60 Å, 1 Ti at 1.90 Å, 2 Na at 2.48–2.96 Å
O ×4; neighbours 1 P at 1.63 Å, 1 Ti at 1.83 Å
O ×4; neighbours 1 S at 1.49 Å, 1 Ti at 2.08 Å
O ×4; neighbours 1 P at 1.50 Å, 1 Ca at 2.27 Å, 1 Na at 2.32 Å
O ×4; neighbours 1 P at 1.51 Å, 1 Ca at 2.27 Å, 2 Na at 2.35–2.57 Å
O ×4; neighbours 1 S at 1.47 Å, 2 Na at 2.32–2.62 Å, 1 Ca at 2.38 Å
O ×4; neighbours 1 P at 1.57 Å, 1 Ti at 2.00 Å, 2 Na at 2.44–2.50 Å
O ×4; neighbours 1 S at 1.49 Å, 1 Ti at 2.12 Å, 1 Na at 2.25 Å
O ×4; neighbours 1 P at 1.55 Å, 1 Ti at 2.07 Å, 2 Na at 2.29–2.52 Å
Volume 243.4 Å³ per formula unit, formation energy -2.571 eV/atom


Relaxed crystal structures (±0.03 eV per atom)

### Na4CaZnP2SO12
Space group P1 (No. 1), 126 atoms in the conventional cell
Cell: a = 9.023 Å, b = 9.056 Å, c = 21.512 Å, α = 89.92 °, β = 89.37 °, γ = 60.44 °
Na: neighbours 5 to 9 O at 2.22–3.05 Å
Ca: neighbours 6 to 7 O at 2.21–2.84 Å
Zn: neighbours 5 to 6 O at 1.94–2.23 Å
P: neighbours 4 O at 1.52–1.56 Å
S: neighbours 4 O at 1.46–1.50 Å
O: neighbours 0 to 1 P at 1.52–1.56 Å, 0 to 1 Zn at 1.94–2.23 Å, 1 to 4 Na at 2.22–3.05 Å, 0 to 1 S at 1.46–1.50 Å, 0 to 2 Ca at 2.21–2.84 Å
Volume 254.8 Å³ per formula unit, formation energy -51.53 eV per formula unit

---

### Na7Ca3ZrP5SO24
Space group P1 (No. 1), 123 atoms in the conventional cell
Cell: a = 9.017 Å, b = 9.186 Å, c = 21.716 Å, α = 89.57 °, β = 89.21 °, γ = 60.79 °
Na: neighbours 5 to 8 O at 2.19–3.05 Å
Ca: neighbours 6 to 7 O at 2.22–3.10 Å
Zr: neighbours 6 O at 2.02–2.18 Å
P: neighbours 4 O at 1.50–1.59 Å
S: neighbours 4 O at 1.45–1.50 Å
O: neighbours 0 to 1 P at 1.50–1.59 Å, 0 to 2 Ca at 2.22–3.10 Å, 1 to 3 Na at 2.19–3.05 Å, 0 to 1 S at 1.45–1.50 Å, 0 to 1 Zr at 2.02–2.18 Å
Volume 523.3 Å³ per formula unit, formation energy -114.17 eV per formula unit

---

### Na2CaZrP2SO12
Space group Cc (No. 9), 76 atoms in the conventional cell
Cell: a = 15.524 Å, b = 8.994 Å, c = 9.106 Å, β = 125.28 °
Na ×4 at 0.3160 0.5738 0.7463; neighbours 7 O at 2.35–2.59 Å
Na ×4 at 0.2264 0.2465 0.4920; neighbours 6 O at 2.31–2.81 Å
Ca ×4 at 0.6065 0.7418 0.0729; neighbours 6 O at 2.16–2.38 Å
Zr ×4 at 0.4032 0.2517 0.9392; neighbours 6 O at 2.01–2.22 Å
P ×4 at 0.4866 0.4618 0.7336; neighbours 4 O at 1.50–1.58 Å
P ×4 at 0.1598 0.3916 0.7751; neighbours 4 O at 1.50–1.58 Å
S ×4 at 0.8625 0.4138 0.7516; neighbours 4 O at 1.44–1.49 Å
O ×4 at 0.0076 0.0820 0.8640; neighbours 1 P at 1.50 Å, 1 Ca at 2.16 Å, 1 Na at 2.51 Å
O ×4 at 0.9679 0.3966 0.9110; neighbours 1 S at 1.44 Å, 1 Ca at 2.25 Å
O ×4 at 0.1811 0.3509 0.9527; neighbours 1 P at 1.50 Å, 1 Ca at 2.23 Å, 1 Na at 2.35 Å
O ×4 at 0.9190 0.9613 0.0430; neighbours 1 P at 1.58 Å, 1 Zr at 2.06 Å, 1 Na at 2.43 Å
O ×4 at 0.0504 0.6741 0.1147; neighbours 1 P at 1.58 Å, 1 Zr at 2.01 Å
O ×4 at 0.8554 0.6327 0.0878; neighbours 1 S at 1.49 Å, 1 Zr at 2.17 Å
O ×4 at 0.5809 0.6176 0.2649; neighbours 1 P at 1.50 Å, 1 Ca at 2.29 Å, 1 Na at 2.31 Å
O ×4 at 0.1672 0.4416 0.2606; neighbours 1 P at 1.52 Å, 1 Ca at 2.28 Å, 2 Na at 2.39–2.48 Å
O ×4 at 0.7871 0.6719 0.2647; neighbours 1 S at 1.46 Å, 2 Na at 2.36–2.81 Å, 1 Ca at 2.38 Å
O ×4 at 0.4120 0.3468 0.7386; neighbours 1 P at 1.57 Å, 1 Zr at 2.09 Å, 2 Na at 2.55–2.59 Å
O ×4 at 0.8342 0.5742 0.7314; neighbours 1 S at 1.49 Å, 1 Zr at 2.22 Å, 1 Na at 2.40 Å
O ×4 at 0.2437 0.3173 0.7560; neighbours 1 P at 1.56 Å, 1 Zr at 2.12 Å, 2 Na at 2.35–2.59 Å
Volume 259.5 Å³ per formula unit, formation energy -51.27 eV per formula unit